Crystal structures of Na3SnNbSi3O12 (computed, from a machine-learned potential, ±3 kcal/mol)

A) Cc, 252.9 Å³ per formula unit, relative energy 0.5 kcal/mol; a = 15.461 Å, b = 8.935 Å, c = 21.970 Å, β = 90.4 °
   Na: 6 to 8 O at 2.31–3.03 Å
   Nb: 6 O at 1.87–2.07 Å
   Si: 4 O at 1.58–1.66 Å
   Sn: 6 O at 1.95–2.08 Å
   O: 1 Si at 1.58–1.66 Å, 0 to 1 Sn at 1.95–2.08 Å, 0 to 3 Na at 2.31–3.03 Å, 0 to 1 Nb at 1.87–2.07 Å

B) Cc, 254.0 Å³ per formula unit, relative energy 0.0 kcal/mol; a = 15.378 Å, b = 8.930 Å, c = 8.959 Å, β = 124.3 °
   Na: 6 to 8 O at 2.31–2.91 Å
   Nb: 6 O at 1.89–2.05 Å
   Si: 4 O at 1.60–1.65 Å
   Sn: 6 O at 1.97–2.07 Å
   O: 1 Si at 1.60–1.65 Å, 0 to 1 Sn at 1.97–2.07 Å, 0 to 3 Na at 2.31–2.91 Å, 0 to 1 Nb at 1.89–2.05 Å

Crystal structures of SnNb3S6 (±1.5 kcal/mol)

1) P6_322, 206.2 Å³ per formula unit, relative energy 0.2 kcal/mol; a = 5.763 Å, c = 14.338 Å
   Nb (0.333, 0.667, 0.999): 6 S at 2.46–2.49 Å
   Nb (0.000, 0.000, 0.000): 6 S at 2.47 Å
   Sn (0.333, 0.667, 0.250): 6 S at 2.80 Å
   S (0.668, 0.667, 0.391): 3 Nb at 2.46–2.49 Å, 1 Sn at 2.80 Å
2) P6_3/mcm, 205.9 Å³ per formula unit, relative energy 0.0 kcal/mol; a = 5.763 Å, c = 14.318 Å
   Nb (0.000, 0.000, 0.250): 6 S at 2.49 Å
   Nb (0.333, 0.667, 0.250): 6 S at 2.47 Å
   Sn (0.000, 0.000, 0.500): 6 S at 2.80 Å
   S (0.336, 0.000, 0.141): 3 Nb at 2.47–2.49 Å, 1 Sn at 2.80 Å